## Crystal structures of Mg6ZrMn (calculated, machine-learned potential, ±1.2 kcal/mol)

1) Amm2, 172.4 Å³ per formula unit, energy above the lowest 2.4 kcal/mol; a = 4.989 Å, b = 6.190 Å, c = 11.167 Å
   Mg (0.500, 0.250, 0.422): 8 Mg at 3.08–3.15 Å, 2 Mn at 3.09–3.29 Å, 2 Zr at 3.16–3.22 Å
   Mg (0.000, 0.747, 0.084): 8 Mg at 3.05–3.33 Å, 2 Mn at 3.07 Å, 2 Zr at 3.10 Å
   Mg (0.000, 0.000, 0.319): 2 Mn at 3.05 Å, 10 Mg at 3.05–3.33 Å
   Mg (0.000, 0.500, 0.332): 2 Zr at 3.05 Å, 10 Mg at 3.10–3.23 Å
   Zr (0.500, 0.500, 0.175): 10 Mg at 3.05–3.22 Å, 2 Mn at 3.10 Å
   Mn (0.500, 0.000, 0.162): 10 Mg at 3.05–3.29 Å, 2 Zr at 3.10 Å

2) Amm2, 171.7 Å³ per formula unit, energy above the lowest 0.0 kcal/mol; a = 4.955 Å, b = 6.225 Å, c = 11.133 Å
   Mg (0.500, 0.743, 0.080): 8 Mg at 3.03–3.20 Å, 2 Mn at 3.10–3.28 Å, 2 Zr at 3.11 Å
   Mg (0.500, 0.000, 0.327): 10 Mg at 3.06–3.20 Å, 2 Mn at 3.11 Å
   Mg (0.000, 0.256, 0.422): 8 Mg at 3.04–3.27 Å, 2 Zr at 3.09–3.29 Å, 2 Mn at 3.11 Å
   Mg (0.000, 0.000, 0.166): 10 Mg at 3.06–3.27 Å, 2 Zr at 3.12 Å
   Zr (0.000, 0.500, 0.181): 2 Mn at 2.94 Å, 10 Mg at 3.09–3.29 Å
   Mn (0.500, 0.500, 0.322): 2 Zr at 2.94 Å, 10 Mg at 3.10–3.28 Å

---

## Crystal structures of Mg6ZrSb (±7 meV/atom)

1) Amm2, 176.5 Å³ per formula unit, relative energy 5 meV/atom; a = 5.212 Å, b = 6.046 Å, c = 11.205 Å
   Mg (0.500, 0.248, 0.421): 8 Mg at 3.00–3.18 Å, 2 Zr at 3.16–3.21 Å, 2 Sb at 3.17–3.19 Å
   Mg (0.000, 0.757, 0.077): 8 Mg at 2.93–3.24 Å, 2 Zr at 3.18 Å, 2 Sb at 3.21 Å
   Mg (0.000, 0.000, 0.331): 10 Mg at 3.02–3.20 Å, 2 Zr at 3.15 Å
   Mg (0.000, 0.500, 0.331): 10 Mg at 3.02–3.24 Å, 2 Sb at 3.17 Å
   Zr (0.500, 0.000, 0.173): 2 Sb at 3.02 Å, 10 Mg at 3.15–3.21 Å
   Sb (0.500, 0.500, 0.170): 2 Zr at 3.02 Å, 10 Mg at 3.17–3.21 Å
2) Amm2, 176.4 Å³ per formula unit, relative energy 0 meV/atom; a = 5.009 Å, b = 6.483 Å, c = 10.863 Å
   Mg (0.000, 0.241, 0.081): 8 Mg at 3.07–3.35 Å, 2 Zr at 3.13–3.19 Å, 2 Sb at 3.16 Å
   Mg (0.000, 0.500, 0.836): 10 Mg at 3.10–3.18 Å, 2 Zr at 3.24 Å
   Mg (0.500, 0.255, 0.917): 8 Mg at 3.07–3.30 Å, 2 Zr at 3.14 Å, 2 Sb at 3.16 Å
   Mg (0.500, 0.500, 0.668): 10 Mg at 3.10–3.18 Å, 2 Sb at 3.24 Å
   Zr (0.000, 0.500, 0.331): 2 Sb at 3.07 Å, 10 Mg at 3.13–3.24 Å
   Sb (0.500, 0.500, 0.168): 2 Zr at 3.07 Å, 10 Mg at 3.16–3.24 Å

---

## Crystal structures of Mg6ZrSn (±1.2 kcal/mol)

a) Amm2, 176.0 Å³ per formula unit, relative energy 0.0 kcal/mol; a = 5.115 Å, b = 6.108 Å, c = 11.267 Å
   Mg (0.000, 0.249, 0.421): 8 Mg at 3.04–3.16 Å, 2 Zr at 3.18–3.23 Å, 2 Sn at 3.18–3.23 Å
   Mg (0.500, 0.758, 0.078): 8 Mg at 2.95–3.24 Å, 2 Zr at 3.14 Å, 2 Sn at 3.18 Å
   Mg (0.500, 0.000, 0.330): 10 Mg at 3.05–3.21 Å, 2 Zr at 3.11 Å
   Mg (0.500, 0.500, 0.329): 10 Mg at 3.05–3.24 Å, 2 Sn at 3.13 Å
   Zr (0.000, 0.000, 0.174): 2 Sn at 3.05 Å, 10 Mg at 3.11–3.23 Å
   Sn (0.000, 0.500, 0.169): 2 Zr at 3.05 Å, 10 Mg at 3.13–3.23 Å
b) Amm2, 176.5 Å³ per formula unit, relative energy 1.9 kcal/mol; a = 4.967 Å, b = 6.453 Å, c = 11.013 Å
   Mg (0.000, 0.243, 0.080): 8 Mg at 3.06–3.31 Å, 2 Sn at 3.15 Å, 2 Zr at 3.17–3.21 Å
   Mg (0.000, 0.500, 0.835): 10 Mg at 3.08–3.22 Å, 2 Zr at 3.23 Å
   Mg (0.500, 0.252, 0.918): 8 Mg at 3.06–3.25 Å, 2 Zr at 3.12 Å, 2 Sn at 3.16–3.23 Å
   Mg (0.500, 0.500, 0.669): 10 Mg at 3.08–3.21 Å, 2 Sn at 3.23 Å
   Zr (0.000, 0.500, 0.330): 2 Sn at 3.03 Å, 10 Mg at 3.12–3.23 Å
   Sn (0.500, 0.500, 0.172): 2 Zr at 3.03 Å, 10 Mg at 3.15–3.23 Å

---

## Crystal structures of Mg7Nb (±5 kJ/mol)

1) Fm-3m, 168.3 Å³ per formula unit, relative energy 0.0 kJ/mol; a = 8.764 Å
   Mg (0.000, 0.000, 0.000): 12 Mg at 3.10 Å
   Mg (0.750, 0.250, 0.000): 10 Mg at 3.10 Å, 2 Nb at 3.10 Å
   Nb (0.500, 0.500, 0.500): 12 Mg at 3.10 Å
2) P-6m2, 169.9 Å³ per formula unit, relative energy 34.3 kJ/mol; a = 6.292 Å, c = 4.956 Å
   Mg (0.165, 0.330, 0.000): 10 Mg at 3.08–3.18 Å, 2 Nb at 3.15 Å
   Mg (0.825, 0.175, 0.500): 10 Mg at 2.99–3.30 Å, 2 Nb at 3.02 Å
   Mg (0.333, 0.667, 0.500): 12 Mg at 3.08–3.15 Å
   Nb (0.667, 0.333, 0.000): 12 Mg at 3.02–3.15 Å

---

## Crystal structures of Mg7V

a) P-6m2, 171.1 Å³ per formula unit, relative energy 0.0 kJ/mol
   Mg: 10 Mg at 3.10–3.16 Å, 2 V at 3.14 Å
   Mg: 10 Mg at 3.01–3.26 Å, 2 V at 3.05 Å
   Mg: 12 Mg at 3.10–3.14 Å
   V: 12 Mg at 3.05–3.14 Å

b) Fm-3m, 169.2 Å³ per formula unit, relative energy 0.4 kJ/mol
   Mg: 12 Mg at 3.10 Å
   Mg: 10 Mg at 3.10 Å, 2 V at 3.10 Å
   V: 12 Mg at 3.10 Å

---

## Crystal structures of Mg7Y

A) Fm-3m, 196.5 Å³ per formula unit, energy above the lowest 16.1 kJ/mol; a = 9.229 Å
   Y (0.000, 0.000, 0.000): 12 Mg at 3.26 Å
   Mg (0.500, 0.000, 0.000): 12 Mg at 3.26 Å
   Mg (0.250, 0.750, 0.500): 10 Mg at 3.26 Å, 2 Y at 3.26 Å

B) P-6m2, 193.7 Å³ per formula unit, energy above the lowest 0.0 kJ/mol; a = 6.597 Å, c = 5.138 Å
   Y (0.667, 0.333, 0.000): 12 Mg at 3.21–3.30 Å
   Mg (0.674, 0.837, 0.000): 10 Mg at 3.18–3.37 Å, 2 Y at 3.30 Å
   Mg (0.836, 0.164, 0.500): 10 Mg at 3.18–3.35 Å, 2 Y at 3.21 Å
   Mg (0.333, 0.667, 0.500): 12 Mg at 3.22–3.30 Å